# Relaxed crystal structures (calculated, ±5 kJ/mol per atom)

### CuNiNd4O8
Space group Amm2 (No. 38), 28 atoms in the conventional cell
Cell: a = 12.411 Å, b = 5.325 Å, c = 5.332 Å
Nd ×4 at 0.1399 0.0000 0.5119; neighbours 9 O at 2.27–2.84 Å
Nd ×4 at 0.6341 0.0000 0.0226; neighbours 9 O at 2.23–2.73 Å
Cu ×2 at 0.0000 0.0000 0.0152; neighbours 6 O at 1.88–2.32 Å
Ni ×2 at 0.5000 0.0000 0.5233; neighbours 6 O at 1.88–2.20 Å
O ×4 at 0.5000 0.7506 0.2726; neighbours 2 Ni at 1.88 Å, 4 Nd at 2.51 Å
O ×4 at 0.0000 0.2515 0.2646; neighbours 2 Cu at 1.88 Å, 4 Nd at 2.56 Å
O ×4 at 0.3228 0.0000 0.5253; neighbours 1 Ni at 2.20 Å, 5 Nd at 2.27–2.73 Å
O ×4 at 0.8134 0.0000 0.0341; neighbours 5 Nd at 2.23–2.84 Å, 1 Cu at 2.32 Å
Volume 176.2 Å³ per formula unit, formation energy -3934 kJ/mol

### AgIn2Se4
Space group I-4 (No. 82), 14 atoms in the conventional cell
Cell: a = 5.681 Å, c = 11.497 Å
In ×2 at 0.5000 0.5000 0.5000; neighbours 4 Se at 2.59 Å
In ×2 at 0.5000 0.0000 0.7500; neighbours 4 Se at 2.58 Å
Ag ×2 at 0.0000 0.5000 0.7500; neighbours 4 Se at 2.59 Å
Se ×8 at 0.7810 0.7815 0.6100; neighbours 2 In at 2.58 Å, 1 Ag at 2.59 Å
Volume 185.5 Å³ per formula unit, formation energy -270 kJ/mol

### MgSi
Space group P2_1/m (No. 11), 4 atoms in the conventional cell
Cell: a = 4.411 Å, b = 3.592 Å, c = 5.184 Å, β = 113.23 °
Mg ×2 at 0.1727 0.7500 0.7807; neighbours 6 Si at 2.70–2.96 Å, 4 Mg at 3.24–3.40 Å
Si ×2 at 0.6301 0.2500 0.6554; neighbours 2 Si at 2.38 Å, 6 Mg at 2.70–2.96 Å
Volume 37.7 Å³ per formula unit, formation energy -5 kJ/mol